## Relaxed crystal structures (computed, ±0.05 eV per atom)

### BaLa3Mn4O12
Space group Amm2 (No. 38), 40 atoms in the conventional cell
Cell: a = 7.721 Å, b = 7.750 Å, c = 7.858 Å
Ba ×2 at 0.0000 0.0000 0.0033; neighbours 12 O at 2.68–3.04 Å
La ×2 at 0.5000 0.0000 0.4936; neighbours 12 O at 2.52–3.01 Å
La ×2 at 0.5000 0.5000 0.4966; neighbours 12 O at 2.55–3.04 Å
La ×2 at 0.0000 0.5000 0.0036; neighbours 12 O at 2.50–3.02 Å
Mn ×8 at 0.7487 0.2494 0.2499; neighbours 6 O at 1.94–1.97 Å
O ×4 at 0.5000 0.2099 0.2483; neighbours 2 Mn at 1.94 Å, 4 La at 2.52–3.01 Å
O ×4 at 0.0000 0.7177 0.2385; neighbours 2 Mn at 1.96 Å, 2 La at 2.50–3.02 Å, 2 Ba at 2.68–2.86 Å
O ×8 at 0.2628 0.7480 0.5000; neighbours 2 Mn at 1.97 Å, 3 La at 2.65–2.82 Å, 1 Ba at 2.80 Å
O ×4 at 0.7079 0.5000 0.2441; neighbours 2 Mn at 1.97 Å, 3 La at 2.54–2.94 Å, 1 Ba at 3.04 Å
O ×4 at 0.2221 0.0000 0.2707; neighbours 2 Mn at 1.95 Å, 3 La at 2.51–3.04 Å, 1 Ba at 2.71 Å
Volume 235.1 Å³ per formula unit, formation energy −57.79 eV per formula unit

### Li7V4O11F
Space group P1 (No. 1), 23 atoms in the conventional cell
Cell: a = 4.959 Å, b = 5.018 Å, c = 8.440 Å, α = 77.68 °, β = 87.11 °, γ = 77.96 °
Li ×1 at 0.1389 0.0527 0.7057; neighbours 6 O at 1.94–2.40 Å
Li ×1 at 0.3642 0.4398 0.7962; neighbours 5 O at 1.96–2.16 Å
Li ×1 at 0.6237 0.8778 0.8690; neighbours 6 O at 2.02–2.16 Å
Li ×1 at 0.0928 0.3520 0.3749; neighbours 1 F at 1.98 Å, 5 O at 2.00–2.38 Å
Li ×1 at 0.8780 0.6266 0.6276; neighbours 6 O at 2.01–2.18 Å
Li ×1 at 0.4041 0.1268 0.1293; neighbours 1 F at 1.89 Å, 5 O at 2.06–2.16 Å
Li ×1 at 0.6555 0.5986 0.2020; neighbours 5 O at 1.94–2.05 Å
V ×1 at 0.8842 0.2835 0.9656; neighbours 6 O at 1.81–2.11 Å, 2 V at 2.85–2.87 Å
V ×1 at 0.6474 0.1963 0.5540; neighbours 5 O at 1.80–2.05 Å, 1 F at 2.10 Å
V ×1 at 0.3332 0.7680 0.4528; neighbours 5 O at 1.73–2.03 Å, 1 F at 2.13 Å
V ×1 at 0.1431 0.7086 0.0327; neighbours 6 O at 1.82–2.08 Å, 2 V at 2.85–2.87 Å
O ×1 at 0.2333 0.0671 0.9258; neighbours 2 V at 1.90–1.96 Å, 4 Li at 1.96–2.16 Å
O ×1 at 0.7488 0.2493 0.7580; neighbours 2 V at 1.90–1.96 Å, 4 Li at 1.99–2.18 Å
O ×1 at 0.2647 0.4359 0.5750; neighbours 2 V at 1.85–2.05 Å, 4 Li at 1.96–2.20 Å
O ×1 at 0.9985 0.6364 0.8491; neighbours 2 V at 1.87–2.01 Å, 4 Li at 1.96–2.40 Å
O ×1 at 0.5041 0.8790 0.6341; neighbours 2 V at 1.86–2.01 Å, 3 Li at 1.96–2.10 Å
O ×1 at 0.9976 0.9906 0.5098; neighbours 2 V at 1.89 Å, 3 Li at 1.94–2.07 Å
O ×1 at 0.0001 0.3773 0.1418; neighbours 2 V at 1.81–1.97 Å, 3 Li at 1.94–2.14 Å
O ×1 at 0.7095 0.5219 0.4348; neighbours 2 V at 1.80–2.03 Å, 3 Li at 1.94–2.07 Å
O ×1 at 0.2675 0.7561 0.2548; neighbours 2 V at 1.73–2.08 Å, 3 Li at 1.99–2.38 Å
O ×1 at 0.4892 0.5128 0.0057; neighbours 2 V at 1.82–2.11 Å, 4 Li at 2.03–2.16 Å
O ×1 at 0.7934 0.9372 0.0698; neighbours 2 V at 1.91–1.92 Å, 3 Li at 2.03–2.06 Å
F ×1 at 0.4694 0.1420 0.3452; neighbours 2 Li at 1.89–1.98 Å, 2 V at 2.10–2.13 Å
Volume 200.7 Å³ per formula unit, formation energy −57.64 eV per formula unit

### TiP2O7
Space group P2_1/c (No. 14), 40 atoms in the conventional cell
Cell: a = 6.828 Å, b = 8.157 Å, c = 9.905 Å, β = 103.94 °
Ti ×4 at 0.7803 0.0853 0.6758; neighbours 5 O at 1.80–1.93 Å
P ×4 at 0.9712 0.7446 0.0409; neighbours 4 O at 1.50–1.56 Å
P ×4 at 0.3651 0.2656 0.6908; neighbours 4 O at 1.46–1.63 Å
O ×4 at 0.9330 0.1288 0.8471; neighbours 1 P at 1.54 Å, 1 Ti at 1.80 Å
O ×4 at 0.2254 0.3302 0.5431; neighbours 2 P at 1.56–1.63 Å
O ×4 at 0.5705 0.2654 0.1549; neighbours 1 P at 1.55 Å, 1 Ti at 1.85 Å
O ×4 at 0.3886 0.0778 0.2800; neighbours 1 P at 1.54 Å, 1 Ti at 1.88 Å
O ×4 at 0.8833 0.2212 0.5507; neighbours 1 P at 1.51 Å, 1 Ti at 1.92 Å
O ×4 at 0.9191 0.9101 0.6062; neighbours 1 P at 1.50 Å, 1 Ti at 1.93 Å
O ×4 at 0.7282 0.8758 0.2599; neighbours 1 P at 1.46 Å
Volume 133.9 Å³ per formula unit, formation energy −26.18 eV per formula unit

### Ba2MgErSbO6
Space group P1 (No. 1), 11 atoms in the conventional cell
Cell: a = 5.631 Å, b = 6.673 Å, c = 6.931 Å, α = 63.09 °, β = 69.57 °, γ = 67.98 °
Ba ×1 at 0.1883 0.2083 0.4587; neighbours 6 O at 2.63–3.07 Å
Ba ×1 at 0.7806 0.6319 0.8490; neighbours 6 O at 2.56–3.46 Å
Er ×1 at 0.9465 0.0003 0.0549; neighbours 5 O at 2.11–2.31 Å
Mg ×1 at 0.4536 0.1725 0.9330; neighbours 4 O at 1.91–2.07 Å
Sb ×1 at 0.4927 0.6255 0.4096; neighbours 3 O at 1.91–1.97 Å
O ×1 at 0.8546 0.6454 0.2588; neighbours 1 Sb at 1.96 Å, 1 Er at 2.29 Å, 2 Ba at 2.83–3.06 Å
O ×1 at 0.8039 0.0348 0.7877; neighbours 1 Mg at 1.96 Å, 1 Er at 2.15 Å, 2 Ba at 2.57–2.70 Å
O ×1 at 0.3083 0.9044 0.1935; neighbours 1 Sb at 1.97 Å, 1 Mg at 2.07 Å, 1 Er at 2.31 Å, 2 Ba at 3.07–3.46 Å
O ×1 at 0.5927 0.2508 0.1119; neighbours 1 Mg at 2.00 Å, 1 Er at 2.11 Å, 2 Ba at 2.66–2.72 Å
O ×1 at 0.1489 0.2710 0.8185; neighbours 1 Mg at 1.91 Å, 1 Er at 2.19 Å, 2 Ba at 2.56–2.63 Å
O ×1 at 0.4300 0.7551 0.6243; neighbours 1 Sb at 1.91 Å, 2 Ba at 2.60–2.68 Å
Volume 210.2 Å³ per formula unit, formation energy −30.73 eV per formula unit

### FeOF
Space group Pm (No. 6), 36 atoms in the conventional cell
Cell: a = 9.253 Å, b = 3.029 Å, c = 13.836 Å, β = 90.23 °
Fe ×1 at 0.9904 0.5000 0.0098; neighbours 2 O at 1.89 Å, 4 F at 1.97–2.08 Å
Fe ×1 at 0.5024 0.5000 0.0047; neighbours 1 O at 1.83 Å, 5 F at 1.98–2.00 Å
Fe ×1 at 0.2488 0.0000 0.1907; neighbours 3 O at 1.81–1.90 Å, 3 F at 2.15–2.25 Å
Fe ×1 at 0.7439 0.0000 0.1552; neighbours 3 O at 1.92–1.95 Å, 3 F at 2.02 Å
Fe ×1 at 0.0027 0.5000 0.3401; neighbours 5 O at 1.93–2.00 Å, 1 F at 2.17 Å
Fe ×1 at 0.4859 0.5000 0.3395; neighbours 3 O at 1.88–1.92 Å, 3 F at 2.03–2.12 Å
Fe ×1 at 0.7791 0.0000 0.5017; neighbours 3 O at 1.85–1.90 Å, 3 F at 2.12–2.15 Å
Fe ×1 at 0.2467 0.0000 0.4867; neighbours 3 O at 1.87–1.91 Å, 3 F at 2.05–2.11 Å
Fe ×1 at 0.9921 0.5000 0.6717; neighbours 4 O at 1.91–1.97 Å, 2 F at 2.10 Å
Fe ×1 at 0.4963 0.5000 0.6769; neighbours 3 O at 1.90 Å, 3 F at 2.02–2.09 Å
Fe ×1 at 0.2430 0.0000 0.8151; neighbours 3 O at 1.86–1.88 Å, 3 F at 2.15–2.18 Å
Fe ×1 at 0.7503 0.0000 0.8133; neighbours 3 O at 1.83–1.88 Å, 3 F at 2.14–2.20 Å
O ×1 at 0.9026 0.0000 0.0663; neighbours 3 Fe at 1.89–1.92 Å
O ×1 at 0.6436 0.5000 0.0976; neighbours 3 Fe at 1.83–1.95 Å
O ×1 at 0.3570 0.5000 0.2306; neighbours 3 Fe at 1.90–1.92 Å
O ×1 at 0.0892 0.0000 0.2657; neighbours 3 Fe at 1.81–2.00 Å
O ×1 at 0.4079 0.0000 0.4014; neighbours 3 Fe at 1.88–1.91 Å
O ×1 at 0.8974 0.0000 0.3944; neighbours 3 Fe at 1.85–1.95 Å
O ×1 at 0.1535 0.5000 0.4365; neighbours 3 Fe at 1.87–1.93 Å
O ×1 at 0.8549 0.5000 0.5675; neighbours 3 Fe at 1.90–1.92 Å
O ×1 at 0.4043 0.0000 0.7327; neighbours 3 Fe at 1.88–1.90 Å
O ×1 at 0.9084 0.0000 0.7344; neighbours 3 Fe at 1.83–1.91 Å
O ×1 at 0.1503 0.5000 0.7678; neighbours 3 Fe at 1.86–1.97 Å
O ×1 at 0.6521 0.5000 0.7673; neighbours 3 Fe at 1.88–1.90 Å
F ×1 at 0.3942 0.0000 0.0607; neighbours 3 Fe at 1.98–2.25 Å
F ×1 at 0.1598 0.5000 0.0970; neighbours 3 Fe at 1.97–2.15 Å
F ×1 at 0.8384 0.5000 0.2280; neighbours 3 Fe at 2.02–2.17 Å
F ×1 at 0.6062 0.0000 0.2690; neighbours 3 Fe at 2.03–2.12 Å
F ×1 at 0.6528 0.5000 0.4354; neighbours 3 Fe at 2.03–2.12 Å
F ×1 at 0.3522 0.5000 0.5667; neighbours 3 Fe at 2.02–2.11 Å
F ×1 at 0.1098 0.0000 0.6027; neighbours 3 Fe at 2.05–2.10 Å
F ×1 at 0.5974 0.0000 0.5978; neighbours 3 Fe at 2.09–2.15 Å
F ×1 at 0.3491 0.5000 0.9035; neighbours 3 Fe at 1.99–2.18 Å
F ×1 at 0.8449 0.5000 0.9021; neighbours 3 Fe at 2.00–2.14 Å
F ×1 at 0.0985 0.0000 0.9365; neighbours 3 Fe at 2.08–2.15 Å
F ×1 at 0.5937 0.0000 0.9328; neighbours 3 Fe at 2.00–2.20 Å
Volume 32.3 Å³ per formula unit, formation energy −6.24 eV per formula unit

### Ba2InSbTe5
Space group Pnma (No. 62), 36 atoms in the conventional cell
Cell: a = 13.761 Å, b = 4.556 Å, c = 20.208 Å
Ba ×4 at 0.9512 0.7500 0.1340; neighbours 8 Te at 3.42–3.80 Å, 1 Sb at 4.36 Å, 4 Ba at 4.56–5.21 Å
Ba ×4 at 0.0731 0.7500 0.3748; neighbours 8 Te at 3.46–3.88 Å, 2 In at 4.30 Å, 4 Ba at 4.56–5.21 Å
In ×4 at 0.6796 0.7500 0.8195; neighbours 4 Te at 2.75–2.83 Å, 2 Ba at 4.30 Å
Sb ×4 at 0.7317 0.7500 0.4667; neighbours 5 Te at 2.83–3.25 Å, 1 Ba at 4.36 Å
Te ×4 at 0.5027 0.7500 0.7562; neighbours 1 In at 2.75 Å, 4 Ba at 3.42–3.47 Å
Te ×4 at 0.6016 0.7500 0.9493; neighbours 1 In at 2.83 Å, 2 Sb at 3.25 Å, 3 Ba at 3.58–3.64 Å
Te ×4 at 0.7393 0.7500 0.6068; neighbours 1 Sb at 2.83 Å, 4 Ba at 3.46–3.52 Å
Te ×4 at 0.9086 0.7500 0.9641; neighbours 2 Sb at 2.99 Å, 3 Ba at 3.48–3.58 Å
Te ×4 at 0.7065 0.7500 0.2946; neighbours 2 In at 2.81 Å, 2 Ba at 3.80–3.88 Å
Volume 316.7 Å³ per formula unit, formation energy −9.97 eV per formula unit

### Zn2WSbO6
Space group P2_1 (No. 4), 20 atoms in the conventional cell
Cell: a = 5.486 Å, b = 7.611 Å, c = 5.792 Å, β = 99.52 °
Zn ×2 at 0.5134 0.2108 0.5054; neighbours 5 O at 1.98–2.24 Å
Zn ×2 at 0.0164 0.2221 0.0367; neighbours 5 O at 1.98–2.21 Å
Sb ×2 at 0.4769 0.4794 0.0518; neighbours 3 O at 1.98–2.05 Å
W ×2 at 0.0387 0.4954 0.5168; neighbours 6 O at 1.81–2.44 Å
O ×2 at 0.7317 0.5718 0.3242; neighbours 1 W at 1.95 Å, 1 Sb at 2.05 Å, 1 Zn at 2.08 Å
O ×2 at 0.0185 0.9520 0.1764; neighbours 1 W at 1.88 Å, 2 Zn at 2.13–2.21 Å
O ×2 at 0.2392 0.6200 0.2080; neighbours 2 Zn at 1.98–2.08 Å, 1 Sb at 2.01 Å, 1 W at 2.44 Å
O ×2 at 0.6274 0.7533 0.8264; neighbours 2 Zn at 1.98–2.00 Å, 1 Sb at 1.98 Å
O ×2 at 0.6348 0.9415 0.4189; neighbours 1 W at 1.81 Å, 2 Zn at 2.01–2.24 Å
O ×2 at 0.9228 0.2535 0.3827; neighbours 2 W at 2.05 Å, 1 Zn at 2.16 Å
Volume 119.3 Å³ per formula unit, formation energy −16.68 eV per formula unit

### LiPdGa2
Space group Fm-3m (No. 225), 16 atoms in the conventional cell
Cell: a = 6.064 Å
Li ×4 at 0.0000 0.0000 0.0000; neighbours 8 Ga at 2.63 Å, 6 Pd at 3.03 Å
Ga ×8 at 0.2500 0.7500 0.7500; neighbours 4 Li at 2.63 Å, 4 Pd at 2.63 Å, 6 Ga at 3.03 Å
Pd ×4 at 0.5000 0.5000 0.5000; neighbours 8 Ga at 2.63 Å, 6 Li at 3.03 Å
Volume 55.8 Å³ per formula unit, formation energy −2.26 eV per formula unit
Same arrangement of atoms: TiCo2Si, Nb2CrRu, NbNi2Al, TiVMn2